Relaxed crystal structures (computed, from a machine-learned potential, ±0.03 eV per atom)

### CrTi2O5
Space group P2/c (No. 13), 32 atoms in the conventional cell
Cell: a = 7.021 Å, b = 4.990 Å, c = 9.986 Å, β = 108.88 °
Ti ×4 at 0.8415 0.2510 0.6176
Ti ×4 at 0.3426 0.7638 0.1165
Cr ×4 at 0.2477 0.2499 0.2452
O ×2 at 0.5000 0.9365 0.7500
O ×2 at 0.0000 0.4517 0.2500
O ×4 at 0.8927 0.9137 0.3332
O ×4 at 0.3765 0.4058 0.8246
O ×4 at 0.2139 0.5999 0.5551
O ×4 at 0.7172 0.0902 0.0675
Volume 82.8 Å³ per formula unit, formation energy -23.55 eV per formula unit

### V3P4O16
Space group P1 (No. 1), 69 atoms in the conventional cell
Cell: a = 7.395 Å, b = 8.848 Å, c = 12.992 Å, α = 84.97 °, β = 88.95 °, γ = 89.97 °
V: neighbours 5 to 6 O at 1.70–2.47 Å
P: neighbours 4 O at 1.44–1.62 Å
O: neighbours 1 P at 1.44–1.62 Å, 0 to 2 V at 1.70–2.47 Å
Volume 282.2 Å³ per formula unit, formation energy -53.67 eV per formula unit